# Crystal structures (calculated, from a machine-learned potential, ±0.05 eV/atom)

### K2NiZr2H12O6F12
Space group P2_1/c (No. 14), 70 atoms in the conventional cell
Cell: a = 6.528 Å, b = 9.923 Å, c = 12.810 Å, β = 113.99 °
K ×4 at 0.3839 0.2198 0.4155; neighbours 6 F at 2.63–3.17 Å, 3 O at 2.84–3.30 Å
Zr ×4 at 0.1882 0.4851 0.1484; neighbours 7 F at 1.97–2.16 Å
Ni ×2 at 0.0000 0.5000 0.5000; neighbours 6 O at 2.05–2.07 Å
H ×4 at 0.2681 0.3174 0.6230; neighbours 1 O at 0.97 Å
H ×4 at 0.4137 0.4375 0.6148; neighbours 1 O at 0.98 Å
H ×4 at 0.9175 0.3063 0.6093; neighbours 1 O at 0.98 Å
H ×4 at 0.7617 0.4270 0.6067; neighbours 1 O at 0.97 Å
H ×4 at 0.1957 0.6897 0.6622; neighbours 1 O at 0.97 Å
H ×4 at 0.1201 0.5680 0.7169; neighbours 1 O at 0.97 Å
O ×4 at 0.2819 0.3836 0.5700; neighbours 2 H at 0.97 Å, 1 Ni at 2.05 Å, 1 K at 2.84 Å
O ×4 at 0.8171 0.3742 0.5594; neighbours 2 H at 0.97 Å, 1 Ni at 2.07 Å, 1 K at 3.08 Å
O ×4 at 0.0900 0.6152 0.6457; neighbours 2 H at 0.97 Å, 1 Ni at 2.06 Å, 1 K at 3.30 Å
F ×4 at 0.0362 0.6156 0.0046; neighbours 2 Zr at 2.14–2.16 Å
F ×4 at 0.1574 0.2877 0.1902; neighbours 1 Zr at 2.06 Å, 1 K at 2.74 Å
F ×4 at 0.4277 0.4296 0.1007; neighbours 1 Zr at 1.97 Å, 2 K at 2.71–3.17 Å
F ×4 at 0.3594 0.4723 0.3246; neighbours 1 Zr at 2.08 Å, 1 K at 2.74 Å
F ×4 at 0.3499 0.6646 0.1944; neighbours 1 Zr at 2.03 Å, 1 K at 2.70 Å
F ×4 at 0.9224 0.5347 0.1815; neighbours 1 Zr at 2.01 Å, 1 K at 2.63 Å
Volume 379.1 Å³ per formula unit, formation energy -2.303 eV/atom

### KH4O2F
Space group Pmc2_1 (No. 26), 16 atoms in the conventional cell
Cell: a = 4.058 Å, b = 5.110 Å, c = 8.717 Å
K ×2 at 0.0000 0.1098 0.5005; neighbours 2 F at 2.70 Å, 5 O at 2.70–3.54 Å
H ×4 at 0.8106 0.4026 0.1794; neighbours 1 O at 0.98 Å
H ×2 at 0.5000 0.7267 0.2928; neighbours 1 O at 0.97 Å
H ×2 at 0.5000 0.6388 0.4631; neighbours 1 O at 0.97 Å
O ×2 at 0.0000 0.2982 0.2109; neighbours 2 H at 0.98 Å, 3 K at 2.70–3.54 Å
O ×2 at 0.5000 0.7930 0.3975; neighbours 2 H at 0.97 Å, 2 K at 2.75 Å
F ×2 at 0.5000 0.5966 0.1098; neighbours 2 K at 2.70 Å
Volume 90.4 Å³ per formula unit, formation energy -1.587 eV/atom